Relaxed crystal structures (calculated, machine-learned potential, ±0.05 eV per atom)

### Sr2Pd3Sb3
Space group Pm (No. 6), 8 atoms in the conventional cell
Cell: a = 5.082 Å, b = 4.467 Å, c = 9.026 Å, β = 102.18 °
Sr ×1; neighbours 6 Pd at 2.97–3.62 Å, 8 Sb at 3.36–4.17 Å, 4 Sr at 4.46–4.56 Å
Sr ×1; neighbours 6 Pd at 3.06–3.92 Å, 8 Sb at 3.41–4.12 Å, 4 Sr at 4.46–4.56 Å
Sb ×1; neighbours 2 Pd at 2.67 Å, 2 Sb at 2.94–3.03 Å, 6 Sr at 3.41–4.17 Å
Sb ×1; neighbours 5 Pd at 2.75–3.41 Å, 1 Sb at 3.03 Å, 4 Sr at 3.36–3.50 Å
Sb ×1; neighbours 4 Pd at 2.58–2.77 Å, 1 Sb at 2.94 Å, 6 Sr at 3.46–4.12 Å
Pd ×1; neighbours 4 Sb at 2.58–3.41 Å, 2 Pd at 2.73 Å, 4 Sr at 2.99–3.92 Å
Pd ×1; neighbours 3 Sb at 2.58–2.77 Å, 2 Pd at 2.73 Å, 4 Sr at 3.18–3.38 Å
Pd ×1; neighbours 4 Sb at 2.67–2.75 Å, 4 Sr at 2.97–3.92 Å
Volume 200.3 Å³ per formula unit, formation energy -6.09 eV per formula unit

---

### Pd8Cd43
Space group R3m (No. 160), 153 atoms in the conventional cell
Cell: a = 14.056 Å, c = 17.182 Å
Cd ×3; neighbours 3 Pd at 2.88 Å, 9 Cd at 2.89–2.97 Å
Cd ×9; neighbours 3 Pd at 2.87–2.91 Å, 9 Cd at 2.90–2.99 Å
Cd ×9; neighbours 10 Cd at 2.83–3.35 Å, 2 Pd at 3.01 Å
Cd ×9; neighbours 11 Cd at 2.83–3.28 Å, 2 Pd at 3.00–3.10 Å
Cd ×9; neighbours 2 Pd at 2.81 Å, 9 Cd at 2.93–3.27 Å
Cd ×9; neighbours 2 Pd at 2.81–2.89 Å, 9 Cd at 2.95–3.35 Å
Cd ×18; neighbours 2 Pd at 2.84 Å, 9 Cd at 2.89–3.28 Å
Cd ×9; neighbours 2 Pd at 2.85–2.89 Å, 9 Cd at 2.87–3.38 Å
Cd ×9; neighbours 2 Pd at 2.81–2.85 Å, 9 Cd at 2.88–3.21 Å
Cd ×18; neighbours 2 Pd at 2.82–2.88 Å, 9 Cd at 2.90–3.30 Å
Cd ×9; neighbours 10 Cd at 2.77–3.38 Å, 2 Pd at 3.05 Å
Cd ×9; neighbours 11 Cd at 2.87–3.30 Å, 2 Pd at 2.98 Å
Cd ×9; neighbours 8 Cd at 2.77–2.99 Å, 3 Pd at 2.87–2.91 Å
Pd ×3; neighbours 12 Cd at 2.85–2.99 Å
Pd ×9; neighbours 11 Cd at 2.81–3.05 Å
Pd ×3; neighbours 12 Cd at 2.81–3.00 Å
Pd ×9; neighbours 12 Cd at 2.81–3.10 Å
Volume 979.9 Å³ per formula unit, formation energy -11.11 eV per formula unit